# Crystal structures (computed, from a machine-learned potential, ±0.05 eV per atom)

### Mo18Ni12P7
Space group P3m1 (No. 156), 74 atoms in the conventional cell
Cell: a = 7.656 Å, c = 18.757 Å
Ni ×3 at 0.8908 0.7816 0.8553; neighbours 3 P at 2.32–2.38 Å, 3 Ni at 2.42–2.51 Å, 6 Mo at 2.58–2.80 Å
Ni ×3 at 0.5584 0.1168 0.1938; neighbours 3 P at 2.35 Å, 3 Ni at 2.49–2.51 Å, 6 Mo at 2.59–2.61 Å
Ni ×3 at 0.2269 0.4538 0.5316; neighbours 3 P at 2.29–2.34 Å, 3 Ni at 2.44–2.50 Å, 6 Mo at 2.55–2.83 Å
Ni ×1 at 0.0000 0.0000 0.7522; neighbours 3 P at 2.31 Å, 3 Ni at 2.42 Å, 6 Mo at 2.57–2.88 Å
Ni ×1 at 0.6667 0.3333 0.0840; neighbours 3 P at 2.35 Å, 3 Ni at 2.51 Å, 6 Mo at 2.59 Å
Ni ×1 at 0.3333 0.6667 0.4214; neighbours 3 P at 2.36 Å, 3 Ni at 2.50 Å, 6 Mo at 2.58–2.61 Å
Ni ×3 at 0.4401 0.8802 0.7236; neighbours 3 P at 2.29 Å, 3 Ni at 2.45–2.48 Å, 6 Mo at 2.60–2.86 Å
Ni ×3 at 0.1088 0.2176 0.0550; neighbours 3 P at 2.33–2.35 Å, 3 Ni at 2.50 Å, 6 Mo at 2.62–2.86 Å
Ni ×3 at 0.7760 0.5521 0.3899; neighbours 3 P at 2.32–2.36 Å, 3 Ni at 2.47–2.51 Å, 6 Mo at 2.61–2.86 Å
Ni ×1 at 0.3333 0.6667 0.8321; neighbours 3 P at 2.36 Å, 3 Ni at 2.48 Å, 6 Mo at 2.60–2.84 Å
Ni ×1 at 0.0000 0.0000 0.1645; neighbours 3 P at 2.32 Å, 3 Ni at 2.51 Å, 6 Mo at 2.63–2.85 Å
Ni ×1 at 0.6667 0.3333 0.4965; neighbours 3 P at 2.28 Å, 3 Ni at 2.47 Å, 6 Mo at 2.62–2.85 Å
Mo ×3 at 0.1923 0.3847 0.9280; neighbours 3 P at 2.28–2.65 Å, 4 Ni at 2.60–2.63 Å, 8 Mo at 2.83–3.24 Å
Mo ×3 at 0.8608 0.7217 0.2641; neighbours 3 P at 2.28–2.65 Å, 4 Ni at 2.60–2.63 Å, 8 Mo at 2.84–3.24 Å
Mo ×3 at 0.5467 0.0934 0.6073; neighbours 4 Ni at 2.60–2.83 Å, 8 Mo at 2.73–2.91 Å, 2 P at 2.78–2.85 Å
Mo ×3 at 0.7863 0.2137 0.7258; neighbours 4 Ni at 2.60–2.88 Å, 8 Mo at 2.73–2.89 Å, 2 P at 2.83 Å
Mo ×3 at 0.4724 0.5276 0.0691; neighbours 3 P at 2.28–2.63 Å, 4 Ni at 2.59–2.62 Å, 8 Mo at 2.85–3.23 Å
Mo ×3 at 0.1399 0.8601 0.4062; neighbours 3 P at 2.28–2.64 Å, 4 Ni at 2.58–2.62 Å, 8 Mo at 2.82–3.24 Å
Mo ×3 at 0.5765 0.7882 0.1892; neighbours 4 Ni at 2.59–2.86 Å, 8 Mo at 2.79–2.85 Å, 2 P at 2.83 Å
Mo ×3 at 0.2442 0.1221 0.5243; neighbours 4 Ni at 2.61–2.86 Å, 8 Mo at 2.78–2.89 Å, 2 P at 2.80 Å
Mo ×3 at 0.9093 0.4547 0.8545; neighbours 4 Ni at 2.58–2.84 Å, 8 Mo at 2.78–2.89 Å, 2 P at 2.85 Å
Mo ×3 at 0.4539 0.5461 0.3114; neighbours 4 Ni at 2.61–2.85 Å, 8 Mo at 2.77–2.86 Å, 2 P at 2.84–2.91 Å
Mo ×3 at 0.1203 0.8797 0.6451; neighbours 4 Ni at 2.55–2.86 Å, 2 P at 2.75–2.84 Å, 8 Mo at 2.76–2.91 Å
Mo ×3 at 0.7884 0.2116 0.9750; neighbours 4 Ni at 2.61–2.86 Å, 8 Mo at 2.78–2.86 Å, 2 P at 2.83–2.86 Å
P ×3 at 0.1666 0.8334 0.7881; neighbours 6 Ni at 2.29–2.36 Å, 6 Mo at 2.65–2.85 Å
P ×3 at 0.8344 0.1656 0.1242; neighbours 6 Ni at 2.32–2.35 Å, 6 Mo at 2.63–2.86 Å
P ×3 at 0.5015 0.4985 0.4626; neighbours 6 Ni at 2.28–2.36 Å, 6 Mo at 2.64–2.91 Å
P ×1 at 0.0000 0.0000 0.9562; neighbours 6 Ni at 2.35–2.38 Å, 6 Mo at 2.60–2.83 Å
P ×1 at 0.6667 0.3333 0.2931; neighbours 6 Ni at 2.32–2.35 Å, 6 Mo at 2.63–2.84 Å
P ×1 at 0.3333 0.6667 0.6275; neighbours 6 Ni at 2.29 Å, 6 Mo at 2.84 Å
P ×1 at 0.3333 0.6667 0.9978; neighbours 6 Mo at 2.28 Å
P ×1 at 0.0000 0.0000 0.3354; neighbours 6 Mo at 2.28 Å
Volume 476.1 Å³ per formula unit, formation energy −9.74 eV per formula unit

### Li2Mn3B3O9
Space group P-1 (No. 2), 34 atoms in the conventional cell
Cell: a = 5.059 Å, b = 6.025 Å, c = 11.851 Å, α = 84.11 °, β = 79.00 °, γ = 87.73 °
Li ×2 at 0.1398 0.7560 0.0696; neighbours 4 O at 1.91–2.00 Å
Li ×2 at 0.4624 0.0889 0.4013; neighbours 4 O at 1.85–1.96 Å
Mn ×2 at 0.4376 0.0588 0.8267; neighbours 5 O at 1.90–2.00 Å
Mn ×2 at 0.7627 0.4348 0.1699; neighbours 5 O at 2.05–2.28 Å
Mn ×2 at 0.0946 0.7378 0.4956; neighbours 5 O at 2.07–2.27 Å
B ×2 at 0.6817 0.7046 0.9502; neighbours 3 O at 1.34–1.43 Å
B ×2 at 0.6602 0.6706 0.3827; neighbours 3 O at 1.36–1.41 Å
B ×2 at 0.0166 0.0386 0.2773; neighbours 3 O at 1.37–1.41 Å
O ×2 at 0.4267 0.7854 0.9273; neighbours 1 B at 1.43 Å, 2 Mn at 1.93–2.20 Å, 1 Li at 2.00 Å
O ×2 at 0.8272 0.5595 0.8832; neighbours 1 B at 1.34 Å, 1 Li at 1.94 Å, 1 Mn at 2.05 Å
O ×2 at 0.2452 0.2443 0.9489; neighbours 1 B at 1.38 Å, 2 Mn at 2.00–2.28 Å, 1 Li at 2.00 Å
O ×2 at 0.8924 0.5606 0.3976; neighbours 1 B at 1.36 Å, 2 Mn at 2.08–2.10 Å
O ×2 at 0.5855 0.6770 0.2740; neighbours 1 B at 1.41 Å, 2 Mn at 1.90–2.07 Å
O ×2 at 0.5061 0.7807 0.4672; neighbours 1 B at 1.36 Å, 2 Li at 1.85–1.96 Å, 1 Mn at 2.07 Å
O ×2 at 0.1715 0.9474 0.1852; neighbours 1 B at 1.37 Å, 1 Li at 1.91 Å, 1 Mn at 1.95 Å
O ×2 at 0.1036 0.0596 0.3778; neighbours 1 B at 1.37 Å, 1 Li at 1.91 Å, 2 Mn at 2.11–2.27 Å
O ×2 at 0.7528 0.1105 0.2683; neighbours 1 B at 1.41 Å, 1 Li at 1.94 Å, 2 Mn at 1.99–2.17 Å
Volume 176.3 Å³ per formula unit, formation energy −40.99 eV per formula unit

### Ti2Te3
Space group R-3 (No. 148), 30 atoms in the conventional cell
Cell: a = 6.699 Å, c = 18.883 Å
Ti ×3 at 0.3333 0.6667 0.6667; neighbours 6 Te at 2.76 Å, 6 Ti at 3.87 Å
Ti ×6 at 0.6667 0.3333 0.6729; neighbours 6 Te at 2.79–2.81 Å, 7 Ti at 3.03–3.88 Å
Ti ×3 at 0.6667 0.3333 0.8333; neighbours 6 Te at 2.76 Å, 2 Ti at 3.03 Å
Te ×18 at 0.6638 0.6785 0.9120; neighbours 4 Ti at 2.76–2.81 Å
Volume 122.3 Å³ per formula unit, formation energy −4.30 eV per formula unit

### CeDyFe4
Space group F-43m (No. 216), 24 atoms in the conventional cell
Cell: a = 7.313 Å
Ce ×4 at 0.5000 0.5000 0.5000; neighbours 12 Fe at 3.03 Å, 4 Dy at 3.17 Å
Dy ×4 at 0.2500 0.2500 0.2500; neighbours 12 Fe at 3.03 Å, 4 Ce at 3.17 Å
Fe ×16 at 0.1250 0.6250 0.3750; neighbours 6 Fe at 2.59 Å, 3 Ce at 3.03 Å, 3 Dy at 3.03 Å
Volume 97.8 Å³ per formula unit, formation energy −0.30 eV per formula unit

### CoSn2H12O6F6
Space group P-1 (No. 2), 27 atoms in the conventional cell
Cell: a = 6.652 Å, b = 6.976 Å, c = 7.024 Å, α = 77.08 °, β = 79.89 °, γ = 71.25 °
Co ×1 at 0.0000 0.0000 0.0000; neighbours 6 O at 2.06–2.13 Å
Sn ×2 at 0.6601 0.6759 0.6303; neighbours 3 F at 2.05–2.07 Å
H ×2 at 0.7514 0.7516 0.0438; neighbours 1 O at 0.98 Å
H ×2 at 0.7745 0.3660 0.0682; neighbours 1 O at 0.98 Å
H ×2 at 0.0822 0.8057 0.3622; neighbours 1 O at 0.98 Å
H ×2 at 0.3523 0.0829 0.8194; neighbours 1 O at 0.98 Å
H ×2 at 0.8960 0.2593 0.2526; neighbours 1 O at 0.98 Å
H ×2 at 0.2617 0.9113 0.2739; neighbours 1 O at 0.98 Å
O ×2 at 0.1838 0.7643 0.8398; neighbours 2 H at 0.98 Å, 1 Co at 2.13 Å
O ×2 at 0.2170 0.1612 0.8814; neighbours 2 H at 0.98 Å, 1 Co at 2.06 Å
O ×2 at 0.8311 0.1570 0.7594; neighbours 2 H at 0.98 Å, 1 Co at 2.09 Å
F ×2 at 0.9626 0.7121 0.5784; neighbours 1 Sn at 2.07 Å
F ×2 at 0.5708 0.9716 0.6869; neighbours 1 Sn at 2.06 Å
F ×2 at 0.2889 0.4068 0.0793; neighbours 1 Sn at 2.05 Å
Volume 299.0 Å³ per formula unit, formation energy −41.67 eV per formula unit

### Cs3As
Space group P6_3cm (No. 185), 24 atoms in the conventional cell
Cell: a = 10.646 Å, c = 11.042 Å
Cs ×6 at 0.6310 0.0000 0.5100; neighbours 4 As at 3.71–4.14 Å, 14 Cs at 3.74–6.09 Å
Cs ×6 at 0.7083 0.0000 0.1797; neighbours 4 As at 3.70–4.45 Å, 12 Cs at 3.74–5.75 Å
Cs ×2 at 0.0000 0.0000 0.4313; neighbours 3 As at 3.61 Å, 14 Cs at 4.02–6.09 Å
Cs ×4 at 0.6667 0.3333 0.2875; neighbours 3 As at 3.64 Å, 14 Cs at 3.97–5.75 Å
As ×6 at 0.0000 0.3272 0.3462; neighbours 11 Cs at 3.61–4.45 Å
Volume 180.6 Å³ per formula unit, formation energy −1.58 eV per formula unit

### CsCa3
Space group Fm-3m (No. 225), 16 atoms in the conventional cell
Cell: a = 9.384 Å
Cs ×4 at 0.0000 0.0000 0.5000; neighbours 14 Ca at 4.06–4.69 Å
Ca ×8 at 0.7500 0.7500 0.7500; neighbours 4 Ca at 4.06 Å, 4 Cs at 4.06 Å
Ca ×4 at 0.0000 0.0000 0.0000; neighbours 8 Ca at 4.06 Å, 6 Cs at 4.69 Å
Volume 206.6 Å³ per formula unit, formation energy 0.89 eV per formula unit

### Pu3Se4
Space group I-43d (No. 220), 28 atoms in the conventional cell
Cell: a = 8.745 Å
Pu ×12 at 0.0000 0.2500 0.8750; neighbours 8 Se at 2.95–3.11 Å
Se ×16 at 0.6754 0.6754 0.6754; neighbours 6 Pu at 2.95–3.11 Å
Volume 167.2 Å³ per formula unit, formation energy −14.08 eV per formula unit